Reactions of solids, 0 K (computed)

Li3N + 3 AgBr → 3 LiBr + Ag3N   -2.76 ± 0.3 eV
Na2O + BaTe → Na2Te + BaO   -0.57 ± 0.15 eV
3 Li2O + Nd2Te3 → 3 Li2Te + Nd2O3   -2.24 ± 0.4 eV
3 MgO + 2 LuCl3 → 3 MgCl2 + Lu2O3   -1.35 ± 0.2 eV
Be3N2 + 3 CdO → 3 BeO + Cd3N2   -2.41 ± 0.4 eV
SrS + ZnCl2 → SrCl2 + ZnS   -1.45 ± 0.11 eV
3 BaO + Ga2Se3 → 3 BaSe + Ga2O3   -4.86 ± 0.3 eV
3 Li2O + Y2Te3 → 3 Li2Te + Y2O3   -3.65 ± 0.4 eV
3 BaTe + 2 ScI3 → 3 BaI2 + Sc2Te3   -3.13 ± 0.4 eV
BaSe + ZnBr2 → BaBr2 + ZnSe   -1.48 ± 0.15 eV

SrO + CdI2 -> SrI2 + CdO   -26 ± 8 kJ/mol
3 RbCl + ScI3 -> 3 RbI + ScCl3   -142 ± 7 kJ/mol
Na3N + 3 AgCl -> 3 NaCl + Ag3N   -616 ± 30 kJ/mol
3 K2Te + Al2Se3 -> 3 K2Se + Al2Te3   153 ± 40 kJ/mol
2 AgI + MgSe -> Ag2Se + MgI2   9 ± 17 kJ/mol
2 Ag2S + HfI4 -> 4 AgI + HfS2   -208 ± 20 kJ/mol

2 Li3N + 3 CdF2 -> 6 LiF + Cd3N2   -10.77 ± 0.6 eV
2 LiBr + Cs2Se -> Li2Se + 2 CsBr   -1.63 ± 0.2 eV
3 ZnI2 + 2 GaBr3 -> 3 ZnBr2 + 2 GaI3   -0.13 ± 0.12 eV
3 CdCl2 + 2 YBr3 -> 3 CdBr2 + 2 YCl3   -1.04 ± 0.12 eV
Rb2Se + MgF2 -> 2 RbF + MgSe   0.83 ± 0.18 eV
4 LaF3 + 3 HfBr4 -> 4 LaBr3 + 3 HfF4   -3.51 ± 0.2 eV
3 CdTe + Nd2O3 -> 3 CdO + Nd2Te3   5.31 ± 0.3 eV
BaI2 + CdSe -> BaSe + CdI2   0.91 ± 0.15 eV
3 Rb2Se + 2 NdI3 -> 6 RbI + Nd2Se3   -8.21 ± 0.5 eV
Gd2Te3 + Lu2Se3 -> Gd2Se3 + Lu2Te3   0.08 ± 0.3 eV

K2Te + BaI2 -> 2 KI + BaTe   -1.14 ± 0.18 eV
2 Lu2O3 + 3 HfI4 -> 4 LuI3 + 3 HfO2   -2.84 ± 0.4 eV

K2Se + BaS -> K2S + BaSe
Formation energies (eV): K2Se -3.84; BaS -4.91; K2S -3.76; BaSe -4.79.
ΔE = 1×(-3.76) + 1×(-4.79) − 1×(-3.84) − 1×(-4.91) = 0.20 ± 0.15 eV

3 ZnCl2 + 2 GdN -> Zn3N2 + 2 GdCl3
Formation energies (eV): ZnCl2 -4.353; GdN -3.496; Zn3N2 -0.239; GdCl3 -10.527.
ΔE = 1×(-0.239) + 2×(-10.527) − 3×(-4.353) − 2×(-3.496) ≈ -1.24 ± 0.4 eV

6 NaF + Al2S3 = 3 Na2S + 2 AlF3   -12 ± 9 kcal/mol
SrBr2 + ZnCl2 = SrCl2 + ZnBr2   -7 ± 1 kcal/mol
3 ZnCl2 + Y2S3 = 3 ZnS + 2 YCl3   -49 ± 7 kcal/mol